Relaxed crystal structures (computed, ±0.04 eV/atom)

### U3O8
Space group Amm2 (No. 38), 44 atoms in the conventional cell
Cell: a = 8.281 Å, b = 6.973 Å, c = 11.479 Å
U ×2; neighbours 7 O at 1.95–2.35 Å
U ×2; neighbours 6 O at 2.10–2.18 Å
U ×2; neighbours 7 O at 2.02–2.32 Å
U ×2; neighbours 7 O at 2.06–2.33 Å
U ×2; neighbours 7 O at 2.08–2.36 Å
U ×2; neighbours 6 O at 1.96–2.14 Å
O ×4; neighbours 2 U at 1.95–2.19 Å
O ×2; neighbours 2 U at 2.02–2.18 Å
O ×4; neighbours 2 U at 1.96–2.18 Å
O ×4; neighbours 3 U at 2.10–2.36 Å
O ×4; neighbours 3 U at 2.13–2.32 Å
O ×4; neighbours 3 U at 2.11–2.35 Å
O ×4; neighbours 2 U at 2.06–2.08 Å
O ×4; neighbours 3 U at 2.14–2.33 Å
O ×2; neighbours 2 U at 2.09 Å
Volume 165.7 Å³ per formula unit, formation energy -3.420 eV/atom

---

### UO4
Space group C2/m (No. 12), 20 atoms in the conventional cell
Cell: a = 10.881 Å, b = 4.316 Å, c = 8.528 Å, β = 116.64 °
U ×4; neighbours 7 O at 1.77–2.52 Å
O ×4; neighbours 1 U at 1.77 Å
O ×4; neighbours 1 U at 1.77 Å
O ×4; neighbours 1 O at 1.33 Å, 2 U at 2.52 Å
O ×4; neighbours 3 U at 2.24–2.26 Å
Volume 89.5 Å³ per formula unit, formation energy -2.319 eV/atom

---

Relaxed crystal structure (±0.04 eV per atom)

### U3O8
Space group P-62m (No. 189), 11 atoms in the conventional cell
Cell: a = 6.768 Å, c = 4.124 Å
U ×3 at 0.0000 0.3527 0.0000; neighbours 7 O at 2.06–2.65 Å
O ×3 at 0.0000 0.3613 0.5000; neighbours 2 U at 2.06 Å
O ×2 at 0.3333 0.6667 0.0000; neighbours 3 U at 2.19 Å
O ×3 at 0.7446 0.0000 0.0000; neighbours 3 U at 2.14–2.65 Å
Volume 163.6 Å³ per formula unit, formation energy -37.52 eV per formula unit